# Crystal structures of MnC2O6 (computed, machine-learned potential, ±6 kJ/mol)

1) P2_1/c, 107.0 Å³ per formula unit, energy above the lowest 53.1 kJ/mol
   Mn: 6 O at 1.88–1.94 Å, 2 C at 2.32 Å
   C: 3 O at 1.27–1.29 Å, 1 Mn at 2.32 Å
   O: 1 C at 1.27–1.29 Å, 1 Mn at 1.88–1.94 Å
2) Fddd, 98.4 Å³ per formula unit, energy above the lowest 424.7 kJ/mol
   Mn: 6 O at 1.66–1.97 Å
   C: 2 O at 1.25 Å, 1 C at 1.52 Å
   O: 0 to 1 C at 1.25 Å, 1 Mn at 1.66–1.97 Å
3) R-3, 89.3 Å³ per formula unit, energy above the lowest 0.0 kJ/mol
   Mn: 6 O at 1.89 Å
   C: 3 O at 1.28 Å
   O: 1 C at 1.28 Å, 1 Mn at 1.89 Å
4) C2/c, 115.3 Å³ per formula unit, energy above the lowest 59.6 kJ/mol
   Mn: 4 O at 1.78 Å
   C: 2 O at 1.16 Å
   O: 0 to 1 C at 1.16 Å, 0 to 2 Mn at 1.78 Å
5) P-1, 98.5 Å³ per formula unit, energy above the lowest 34.7 kJ/mol
   Mn: 6 O at 1.86–1.92 Å, 0 to 2 C at 2.27–2.29 Å
   C: 3 O at 1.26–1.29 Å, 0 to 1 Mn at 2.27–2.29 Å
   O: 1 C at 1.26–1.29 Å, 1 Mn at 1.86–1.92 Å
6) P2_12_12_1, 127.2 Å³ per formula unit, energy above the lowest 259.9 kJ/mol
   Mn: 5 O at 2.05–2.20 Å
   C: 2 O at 1.23–1.28 Å, 1 C at 1.55 Å
   O: 0 to 1 C at 1.23–1.28 Å, 0 to 2 Mn at 2.05–2.20 Å, 0 to 1 O at 1.21 Å

---

# Crystal structures of MnC8N6 (±2 kcal/mol)

A) P-1, 258.9 Å³ per formula unit, energy above the lowest 9.7 kcal/mol; a = 5.046 Å, b = 7.694 Å, c = 7.697 Å, α = 60.0 °, β = 89.5 °, γ = 89.8 °
   Mn (0.500, 0.000, 0.500): 6 N at 2.22 Å
   C (0.769, 0.334, 0.833): 3 C at 1.40 Å
   C (0.749, 0.229, 0.728): 1 N at 1.16 Å, 1 C at 1.40 Å
   C (0.752, 0.229, 0.043): 1 N at 1.16 Å, 1 C at 1.40 Å
   C (0.751, 0.543, 0.728): 1 N at 1.16 Å, 1 C at 1.40 Å
   N (0.729, 0.142, 0.641): 1 C at 1.16 Å, 1 Mn at 2.22 Å
   N (0.734, 0.142, 0.216): 1 C at 1.16 Å, 1 Mn at 2.22 Å
   N (0.731, 0.717, 0.641): 1 C at 1.16 Å, 1 Mn at 2.22 Å

B) Pmna, 217.4 Å³ per formula unit, energy above the lowest 0.0 kcal/mol; a = 7.679 Å, b = 5.368 Å, c = 10.549 Å
   Mn (0.000, 0.000, 0.000): 6 N at 2.21–2.24 Å
   C (0.500, 0.612, 0.248): 1 N at 1.16 Å, 1 C at 1.40 Å
   C (0.500, 0.419, 0.158): 3 C at 1.40 Å
   C (0.656, 0.314, 0.116): 1 N at 1.16 Å, 1 C at 1.40 Å
   N (0.785, 0.225, 0.079): 1 C at 1.16 Å, 1 Mn at 2.21 Å
   N (0.500, 0.771, 0.322): 1 C at 1.16 Å, 1 Mn at 2.24 Å

---

# Crystal structures of MnCO3 (±7 meV/atom)

1) R-3c, 50.8 Å³ per formula unit, relative energy 0 meV/atom; a = 4.763 Å, c = 15.509 Å
   Mn (0.667, 0.333, 0.833): 6 O at 2.18 Å
   C (0.667, 0.333, 0.583): 3 O at 1.28 Å
   O (0.000, 0.270, 0.750): 1 C at 1.28 Å, 2 Mn at 2.18 Å
2) Cc, 79.5 Å³ per formula unit, relative energy 880 meV/atom; a = 7.778 Å, b = 8.231 Å, c = 5.075 Å, β = 101.7 °
   Mn (0.982, 0.052, 0.982): 4 O at 1.76–1.87 Å, 1 C at 2.24 Å, 2 Mn at 2.68 Å
   C (0.045, 0.702, 0.337): 1 O at 1.12 Å, 1 Mn at 2.24 Å
   O (0.341, 0.435, 0.137): 2 Mn at 1.76–1.87 Å
   O (0.022, 0.587, 0.216): 1 C at 1.12 Å
   O (0.610, 0.582, 0.328): 2 Mn at 1.77–1.85 Å
3) C2/m, 65.4 Å³ per formula unit, relative energy 918 meV/atom; a = 8.179 Å, b = 5.521 Å, c = 5.932 Å, β = 102.4 °
   Mn (0.000, 0.500, 0.000): 4 O at 1.85 Å, 2 C at 2.05 Å, 2 Mn at 2.76 Å
   Mn (0.000, 0.000, 0.000): 4 O at 1.84 Å, 2 Mn at 2.76 Å
   C (0.817, 0.500, 0.704): 1 O at 1.12 Å, 1 Mn at 2.05 Å
   O (0.089, 0.249, 0.859): 2 Mn at 1.84 Å
   O (0.745, 0.500, 0.520): 1 C at 1.12 Å

---

# Crystal structures of MnCo2Si (±3 kJ/mol)

1) Fm-3m, 44.6 Å³ per formula unit, relative energy 0.0 kJ/mol
   Mn: 8 Co at 2.44 Å, 6 Si at 2.82 Å
   Co: 4 Si at 2.44 Å, 4 Mn at 2.44 Å, 6 Co at 2.82 Å
   Si: 8 Co at 2.44 Å, 6 Mn at 2.82 Å

2) P4/mmm, 45.2 Å³ per formula unit, relative energy 35.4 kJ/mol
   Mn: 8 Co at 2.51 Å, 2 Si at 2.82 Å, 4 Mn at 2.83 Å
   Co: 4 Si at 2.39 Å, 4 Mn at 2.51 Å, 6 Co at 2.60–3.05 Å
   Si: 8 Co at 2.39 Å, 2 Mn at 2.82 Å